Crystal structure (calculated, from a machine-learned potential, ±0.03 eV/atom)

CaMn2F10
Space group C2 (No. 5), 26 atoms in the conventional cell
Cell: a = 8.794 Å, b = 6.435 Å, c = 7.207 Å, β = 115.34 °
Ca ×2 at 0.0000 0.5387 0.5000; neighbours 7 F at 2.22–2.50 Å
Mn ×4 at 0.5052 0.5007 0.7552; neighbours 6 F at 1.72–1.88 Å
F ×2 at 0.0000 0.0695 0.0000; neighbours 2 Mn at 1.84 Å
F ×2 at 0.0000 0.9270 0.5000; neighbours 2 Mn at 1.88 Å, 1 Ca at 2.50 Å
F ×4 at 0.2800 0.4668 0.1286; neighbours 1 Mn at 1.72 Å
F ×4 at 0.9750 0.7296 0.7723; neighbours 1 Mn at 1.78 Å, 1 Ca at 2.40 Å
F ×4 at 0.0295 0.2697 0.7117; neighbours 1 Mn at 1.79 Å, 1 Ca at 2.25 Å
F ×4 at 0.2784 0.5375 0.6264; neighbours 1 Mn at 1.82 Å, 1 Ca at 2.22 Å
Volume 184.3 Å³ per formula unit, formation energy -2.755 eV/atom